# Polymorphs of YbPrO2 (computed, ±7 meV/atom)

1) R-3m, 58.6 Å³ per formula unit, relative energy 0 meV/atom
   Yb: 6 O at 2.38 Å
   Pr: 6 O at 2.52 Å
   O: 3 Yb at 2.38 Å, 3 Pr at 2.52 Å

2) I4_1/amd, 59.1 Å³ per formula unit, relative energy 24 meV/atom
   Yb: 6 O at 2.40–2.45 Å
   Pr: 6 O at 2.45–2.52 Å
   O: 3 Yb at 2.40–2.45 Å, 3 Pr at 2.45–2.52 Å